Crystal structures (computed, from a machine-learned potential, ±5 kJ/mol per atom)

BaNdEuFeO6
Space group F-43m (No. 216), 40 atoms in the conventional cell
Cell: a = 8.195 Å
Ba ×4 at 0.7500 0.7500 0.7500; neighbours 12 O at 2.90 Å
Nd ×4 at 0.0000 0.5000 0.0000; neighbours 6 O at 2.23 Å
Eu ×4 at 0.7500 0.7500 0.2500; neighbours 12 O at 2.90 Å
Fe ×4 at 0.5000 0.0000 0.5000; neighbours 6 O at 1.86 Å
O ×24 at 0.2727 0.5000 0.0000; neighbours 1 Fe at 1.86 Å, 1 Nd at 2.23 Å, 2 Ba at 2.90 Å, 2 Eu at 2.90 Å
Volume 137.6 Å³ per formula unit, formation energy -2561 kJ/mol

CaMg
Space group Pmma (No. 51), 4 atoms in the conventional cell
Cell: a = 5.606 Å, b = 3.974 Å, c = 5.604 Å
Ca ×2 at 0.7500 0.0000 0.7483; neighbours 8 Mg at 3.43 Å, 6 Ca at 3.95–3.98 Å
Mg ×2 at 0.2500 0.5000 0.7529; neighbours 8 Ca at 3.43 Å
Volume 62.4 Å³ per formula unit, formation energy -13 kJ/mol

LiVF4
Space group P2_1/c (No. 14), 12 atoms in the conventional cell
Cell: a = 5.453 Å, b = 4.632 Å, c = 5.558 Å, β = 113.77 °
Li ×2 at 0.5000 0.0000 0.5000; neighbours 6 F at 2.02–2.04 Å
V ×2 at 0.0000 0.5000 0.5000; neighbours 6 F at 1.87–2.00 Å
F ×4 at 0.8577 0.7075 0.1560; neighbours 2 V at 1.93–2.00 Å, 1 Li at 2.03 Å
F ×4 at 0.6677 0.3112 0.3617; neighbours 1 V at 1.87 Å, 2 Li at 2.02–2.04 Å
Volume 64.2 Å³ per formula unit, formation energy -1849 kJ/mol

Mg16TaAl12
Space group R3m (No. 160), 87 atoms in the conventional cell
Cell: a = 14.947 Å, c = 8.692 Å
Mg ×3 at 0.6667 0.3333 0.3267; neighbours 12 Al at 3.09–3.24 Å, 3 Mg at 3.10 Å, 1 Ta at 3.13 Å
Mg ×9 at 0.2211 0.7789 0.7853; neighbours 5 Mg at 3.01–3.38 Å, 6 Al at 3.06 Å
Mg ×9 at 0.2260 0.7740 0.1734; neighbours 5 Al at 2.84–2.97 Å, 1 Ta at 2.99 Å, 7 Mg at 3.12–3.38 Å
Mg ×9 at 0.1361 0.8639 0.5485; neighbours 5 Al at 2.79–3.16 Å, 7 Mg at 3.01–3.24 Å, 1 Ta at 3.60 Å
Mg ×18 at 0.3393 0.3662 0.9719; neighbours 5 Al at 2.93–3.26 Å, 7 Mg at 3.00–3.12 Å
Ta ×3 at 0.3333 0.6667 0.2997; neighbours 7 Mg at 2.99–3.60 Å, 9 Al at 3.05–3.14 Å
Al ×9 at 0.4552 0.5448 0.7364; neighbours 3 Al at 2.70–2.77 Å, 8 Mg at 2.84–3.22 Å
Al ×9 at 0.0602 0.9398 0.3200; neighbours 3 Al at 2.70 Å, 8 Mg at 2.79–3.26 Å, 1 Ta at 3.14 Å
Al ×18 at 0.4902 0.3343 0.1420; neighbours 3 Al at 2.62–2.77 Å, 7 Mg at 2.90–3.16 Å, 1 Ta at 3.05 Å
Volume 560.7 Å³ per formula unit, formation energy 5 kJ/mol

Li7CoMn4O12
Space group P-1 (No. 2), 24 atoms in the conventional cell
Cell: a = 4.967 Å, b = 5.070 Å, c = 8.420 Å, α = 90.01 °, β = 106.41 °, γ = 97.66 °
Li ×1 at 0.5000 0.5000 0.5000; neighbours 6 O at 2.01–2.14 Å
Li ×2 at 0.9838 0.2555 0.5783; neighbours 6 O at 2.01–2.28 Å
Li ×2 at 0.0046 0.7593 0.7471; neighbours 6 O at 1.98–2.33 Å
Li ×2 at 0.0112 0.7680 0.0854; neighbours 6 O at 1.98–2.35 Å
Mn ×2 at 0.4990 0.4992 0.8292; neighbours 6 O at 1.90–2.13 Å
Mn ×2 at 0.4986 0.0000 0.6660; neighbours 6 O at 1.89–1.93 Å, 1 Mn at 2.80 Å
Co ×1 at 0.5000 0.0000 0.0000; neighbours 6 O at 1.92–1.95 Å
O ×2 at 0.7286 0.8945 0.5382; neighbours 2 Mn at 1.89 Å, 4 Li at 2.05–2.16 Å
O ×2 at 0.7192 0.3483 0.7106; neighbours 2 Mn at 1.90–1.93 Å, 4 Li at 2.00–2.33 Å
O ×2 at 0.7217 0.3504 0.3634; neighbours 2 Mn at 1.91–1.93 Å, 4 Li at 1.98–2.28 Å
O ×2 at 0.7336 0.8921 0.2065; neighbours 2 Mn at 1.91–2.13 Å, 1 Co at 1.92 Å, 3 Li at 2.02–2.16 Å
O ×2 at 0.7126 0.3569 0.0352; neighbours 1 Co at 1.95 Å, 2 Mn at 1.95 Å, 3 Li at 2.08–2.35 Å
O ×2 at 0.7325 0.8899 0.8711; neighbours 2 Mn at 1.92–2.13 Å, 1 Co at 1.92 Å, 3 Li at 1.98–2.10 Å
Volume 201.4 Å³ per formula unit, formation energy -4880 kJ/mol

Na6Ca8Ta4Si3S15O72
Space group P1 (No. 1), 108 atoms in the conventional cell
Cell: a = 8.523 Å, b = 8.600 Å, c = 23.698 Å, α = 89.43 °, β = 89.73 °, γ = 60.51 °
Na: neighbours 6 to 7 O at 2.22–3.00 Å
Ca: neighbours 6 to 8 O at 2.14–3.08 Å
Ta: neighbours 6 O at 1.82–2.15 Å
Si: neighbours 4 O at 1.55–1.71 Å
S: neighbours 4 O at 1.43–1.57 Å
O: neighbours 0 to 1 S at 1.43–1.57 Å, 0 to 2 Ca at 2.14–3.08 Å, 0 to 1 Na at 2.22–3.00 Å, 0 to 1 Ta at 1.82–2.15 Å, 0 to 1 Si at 1.55–1.71 Å
Volume 1511.9 Å³ per formula unit, formation energy -24123 kJ/mol